Crystal structures of Li7BiO6 (calculated, ±2 kcal/mol)

1) P1, 131.6 Å³ per formula unit, relative energy 0.0 kcal/mol
   Li: 4 to 5 O at 1.82–2.35 Å
   Bi: 6 O at 2.07–2.12 Å
   O: 4 to 6 Li at 1.82–2.35 Å, 1 Bi at 2.07–2.12 Å
2) R3, 134.5 Å³ per formula unit, relative energy 5.7 kcal/mol
   Li: 4 to 6 O at 1.85–2.45 Å
   Bi: 6 O at 2.08–2.11 Å
   O: 5 Li at 1.85–2.45 Å, 1 Bi at 2.08–2.11 Å


Crystal structures of Li7Co2O6 (±10 kJ/mol)

1) P1, 140.0 Å³ per formula unit, energy above the lowest 0.0 kJ/mol; a = 5.232 Å, b = 5.273 Å, c = 5.760 Å, α = 63.0 °, β = 86.9 °, γ = 81.5 °
   Li: 3 to 4 O at 1.83–2.15 Å
   Co: 4 O at 1.79–2.16 Å
   O: 1 to 2 Co at 1.79–2.16 Å, 3 to 6 Li at 1.83–2.15 Å
2) P1, 138.8 Å³ per formula unit, energy above the lowest 2.4 kJ/mol; a = 5.253 Å, b = 5.490 Å, c = 5.540 Å, α = 60.3 °, β = 89.4 °, γ = 89.0 °
   Li: 4 to 5 O at 1.84–2.38 Å
   Co: 4 O at 1.80–2.16 Å
   O: 1 to 2 Co at 1.80–2.16 Å, 4 to 6 Li at 1.84–2.38 Å
3) C2/c, 142.3 Å³ per formula unit, energy above the lowest 7.2 kJ/mol; a = 11.746 Å, b = 5.059 Å, c = 9.917 Å, β = 105.0 °
   Li: 4 to 5 O at 1.88–2.27 Å
   Co: 3 O at 1.79–1.85 Å
   O: 1 Co at 1.79–1.85 Å, 5 Li at 1.88–2.27 Å
4) P-4n2, 136.0 Å³ per formula unit, energy above the lowest 22.4 kJ/mol; a = 8.663 Å, c = 3.626 Å
   Li: 4 O at 1.92–2.00 Å
   Co: 4 O at 1.86–1.89 Å
   O: 1 to 2 Co at 1.86–1.89 Å, 4 to 5 Li at 1.92–2.00 Å
5) P1, 159.8 Å³ per formula unit, energy above the lowest 56.2 kJ/mol; a = 5.176 Å, b = 5.470 Å, c = 6.844 Å, α = 108.0 °, β = 92.4 °, γ = 117.3 °
   Li: 3 to 4 O at 1.81–2.22 Å
   Co: 3 O at 1.76–1.90 Å
   O: 4 to 5 Li at 1.81–2.22 Å, 1 Co at 1.76–1.90 Å


Crystal structures of Li7Co3Mn2O12 (±4 kcal/mol)

1) P1, 198.1 Å³ per formula unit, energy above the lowest 70.8 kcal/mol; a = 2.837 Å, b = 7.488 Å, c = 9.630 Å, α = 100.3 °, β = 91.3 °, γ = 99.8 °
   Li: 6 O at 1.89–2.47 Å
   Mn: 6 O at 1.86–2.13 Å
   Co: 6 O at 1.82–1.97 Å
   O: 0 to 3 Mn at 1.86–2.13 Å, 3 to 5 Li at 1.89–2.47 Å, 0 to 3 Co at 1.82–1.97 Å

2) Cm, 194.8 Å³ per formula unit, energy above the lowest 44.7 kcal/mol; a = 28.697 Å, b = 2.815 Å, c = 4.887 Å, β = 99.2 °
   Li: 6 O at 1.85–2.46 Å
   Mn: 6 O at 1.85–1.94 Å, 2 Mn at 2.81 Å
   Co: 6 O at 1.90–1.94 Å
   O: 0 to 2 Mn at 1.85–1.94 Å, 0 to 3 Co at 1.90–1.94 Å, 3 to 5 Li at 1.85–2.46 Å

3) C2/m, 191.8 Å³ per formula unit, energy above the lowest 0.0 kcal/mol; a = 4.870 Å, b = 8.435 Å, c = 9.479 Å, β = 99.9 °
   Li: 6 O at 2.00–2.10 Å
   Mn: 6 O at 1.90 Å, 3 Mn at 2.81 Å
   Co: 6 O at 1.91 Å
   O: 0 to 2 Mn at 1.90 Å, 3 to 4 Li at 2.00–2.10 Å, 0 to 3 Co at 1.91 Å


Crystal structures of Li7CoMn4O12

1) P1, 203.2 Å³ per formula unit, energy above the lowest 14.5 kcal/mol
   Li: 5 to 6 O at 1.98–2.44 Å
   Mn: 6 O at 1.86–2.18 Å, 0 to 2 Mn at 2.81 Å
   Co: 6 O at 1.97–2.15 Å
   O: 1 to 3 Mn at 1.86–2.18 Å, 2 to 4 Li at 1.98–2.44 Å, 0 to 1 Co at 1.97–2.15 Å

2) P-1, 200.7 Å³ per formula unit, energy above the lowest 0.0 kcal/mol
   Li: 6 O at 1.99–2.40 Å
   Mn: 6 O at 1.90–2.16 Å
   Co: 6 O at 1.91–1.94 Å
   O: 2 Mn at 1.90–2.16 Å, 3 to 4 Li at 1.99–2.40 Å, 0 to 1 Co at 1.91–1.94 Å

3) P1, 201.7 Å³ per formula unit, energy above the lowest 14.6 kcal/mol
   Li: 6 O at 1.96–2.32 Å
   Mn: 6 O at 1.77–2.21 Å, 0 to 1 Mn at 2.81 Å
   Co: 6 O at 1.91–1.96 Å
   O: 1 to 3 Mn at 1.77–2.21 Å, 3 to 5 Li at 1.96–2.32 Å, 0 to 2 Co at 1.91–1.96 Å

4) Cm, 202.0 Å³ per formula unit, energy above the lowest 15.0 kcal/mol
   Li: 6 O at 1.97–2.33 Å
   Mn: 6 O at 1.77–2.23 Å, 2 Mn at 2.82 Å
   Co: 6 O at 1.92–1.95 Å
   O: 1 to 3 Mn at 1.77–2.23 Å, 3 to 5 Li at 1.97–2.33 Å, 0 to 2 Co at 1.92–1.95 Å

5) C2/m, 203.0 Å³ per formula unit, energy above the lowest 15.3 kcal/mol
   Li: 5 to 6 O at 1.96–2.45 Å
   Mn: 6 O at 1.76–2.20 Å, 2 Mn at 2.81 Å
   Co: 6 O at 1.92–1.95 Å
   O: 1 to 3 Mn at 1.76–2.20 Å, 2 to 5 Li at 1.96–2.45 Å, 0 to 2 Co at 1.92–1.95 Å

6) P1, 201.3 Å³ per formula unit, energy above the lowest 7.1 kcal/mol
   Li: 6 O at 1.96–2.46 Å
   Mn: 6 O at 1.84–2.23 Å, 0 to 2 Mn at 2.79–2.81 Å
   Co: 6 O at 1.90–1.99 Å
   O: 1 to 3 Mn at 1.84–2.23 Å, 3 to 4 Li at 1.96–2.46 Å, 0 to 1 Co at 1.90–1.99 Å